Crystal structures (calculated, from a machine-learned potential, ±0.03 eV/atom)

### Li7Co5O12
Space group P2/m (No. 10), 24 atoms in the conventional cell
Cell: a = 4.847 Å, b = 8.397 Å, c = 4.919 Å, β = 109.16 °
Li ×1 at 0.5000 0.0000 0.5000
Li ×2 at 0.0000 0.8421 0.5000
Li ×2 at 0.5000 0.6681 0.5000
Li ×1 at 0.0000 0.5000 0.5000
Li ×1 at 0.0000 0.0000 0.0000
Co ×2 at 0.5000 0.1644 0.0000
Co ×2 at 0.0000 0.6706 0.0000
Co ×1 at 0.5000 0.5000 0.0000
O ×4 at 0.7495 0.1789 0.7769
O ×2 at 0.2801 0.0000 0.7710
O ×4 at 0.2588 0.6665 0.7807
O ×2 at 0.7617 0.5000 0.7840
Volume 189.1 Å³ per formula unit, formation energy −1.739 eV/atom

---

### Li47Co8O32
Space group P1 (No. 1), 87 atoms in the conventional cell
Cell: a = 9.076 Å, b = 9.241 Å, c = 9.255 Å, α = 89.86 °, β = 89.92 °, γ = 89.90 °
Li: neighbours 4 O at 1.87–2.21 Å
Co: neighbours 4 O at 1.81–2.02 Å
O: neighbours 5 to 6 Li at 1.87–2.21 Å, 1 Co at 1.81–2.02 Å
Volume 776.2 Å³ per formula unit, formation energy −1.901 eV/atom

---

### Li7Co5O12
Space group C2 (No. 5), 48 atoms in the conventional cell
Cell: a = 4.982 Å, b = 8.272 Å, c = 9.152 Å, β = 98.50 °
Li ×2 at 0.0000 0.7494 0.5000
Li ×4 at 0.2385 0.5858 0.7429
Li ×4 at 0.2616 0.4192 0.2573
Li ×2 at 0.0000 0.2472 0.0000
Li ×2 at 0.0000 0.0811 0.5000
Co ×2 at 0.0000 0.9170 0.0000
Co ×4 at 0.7559 0.2485 0.2541
Co ×2 at 0.0000 0.5785 0.0000
Co ×2 at 0.0000 0.4209 0.5000
O ×4 at 0.6590 0.4086 0.3771
O ×4 at 0.0875 0.7477 0.8767
O ×4 at 0.1293 0.5861 0.3752
O ×4 at 0.1548 0.4134 0.8840
O ×4 at 0.0913 0.2630 0.3722
O ×4 at 0.6518 0.5807 0.8836
Volume 186.5 Å³ per formula unit, formation energy −1.659 eV/atom

---

### Li3Co2O5
Space group C2 (No. 5), 40 atoms in the conventional cell
Cell: a = 14.753 Å, b = 2.802 Å, c = 7.921 Å, β = 104.82 °
Li ×4 at 0.6970 0.4920 0.5972
Li ×2 at 0.0000 0.0016 0.0000
Li ×4 at 0.5980 0.9988 0.7853
Li ×2 at 0.5000 0.5067 0.5000
Co ×4 at 0.5979 0.0050 0.3049
Co ×4 at 0.6996 0.5015 0.0996
O ×4 at 0.5102 0.4937 0.2529
O ×4 at 0.8107 0.0064 0.6663
O ×4 at 0.6092 0.0019 0.0651
O ×4 at 0.8974 0.4950 0.4681
O ×4 at 0.7090 0.5017 0.8640
Volume 79.1 Å³ per formula unit, formation energy −1.716 eV/atom

---

### Li9Co7O16
Space group C2/m (No. 12), 64 atoms in the conventional cell
Cell: a = 18.600 Å, b = 5.603 Å, c = 4.913 Å, β = 100.52 °
Li ×4 at 0.0000 0.7369 0.0000
Li ×4 at 0.8780 0.5000 0.7439
Li ×4 at 0.8755 0.0000 0.7437
Li ×4 at 0.7500 0.7500 0.5000
Li ×2 at 0.0000 0.5000 0.5000
Co ×2 at 0.0000 0.0000 0.5000
Co ×8 at 0.8764 0.7483 0.2485
Co ×4 at 0.7502 0.5000 0.0003
O ×4 at 0.5640 0.5000 0.8506
O ×8 at 0.9376 0.7651 0.5959
O ×4 at 0.5692 0.0000 0.8702
O ×8 at 0.6905 0.7491 0.1007
O ×4 at 0.8150 0.0000 0.3456
O ×4 at 0.8158 0.5000 0.3491
Volume 251.7 Å³ per formula unit, formation energy −1.747 eV/atom

---

### LiCo2O4
Space group Pbcn (No. 60), 28 atoms in the conventional cell
Cell: a = 5.584 Å, b = 4.800 Å, c = 9.859 Å
Li ×4 at 0.0000 0.8431 0.2500
Co ×8 at 0.6253 0.7535 0.0041
O ×8 at 0.6259 0.5771 0.4030
O ×8 at 0.6227 0.0913 0.1011
Volume 66.1 Å³ per formula unit, formation energy −1.428 eV/atom

---

### Li2Co3O6
Space group C2/m (No. 12), 22 atoms in the conventional cell
Cell: a = 4.835 Å, b = 8.363 Å, c = 4.967 Å, β = 109.03 °
Li ×4 at 0.5000 0.8344 0.5000
Co ×2 at 0.5000 0.0000 0.0000
Co ×4 at 0.5000 0.6648 0.0000
O ×4 at 0.2440 0.0000 0.2131
O ×8 at 0.2659 0.8304 0.7905
Volume 94.9 Å³ per formula unit, formation energy −1.557 eV/atom

---

### Li4Co3O7
Space group C2 (No. 5), 56 atoms in the conventional cell
Cell: a = 32.214 Å, b = 2.799 Å, c = 4.916 Å, β = 91.93 °
Li ×4 at 0.0708 0.9916 0.3559
Li ×4 at 0.1428 0.5007 0.2208
Li ×4 at 0.2141 0.0009 0.0728
Li ×2 at 0.5000 0.9986 0.5000
Li ×2 at 0.0000 0.0068 0.0000
Co ×4 at 0.0701 0.5041 0.8647
Co ×4 at 0.1431 0.0014 0.7187
Co ×4 at 0.2143 0.5011 0.5732
O ×4 at 0.0401 0.9947 0.6970
O ×4 at 0.1096 0.5019 0.5702
O ×4 at 0.1802 0.0010 0.4234
O ×4 at 0.2513 0.5010 0.2774
O ×4 at 0.3224 0.0015 0.1305
O ×4 at 0.4603 0.9949 0.8424
O ×4 at 0.3939 0.5052 0.9908
Volume 110.8 Å³ per formula unit, formation energy −1.729 eV/atom